## Polymorphs of MgCu4H6Cl2O6 (calculated, from a machine-learned potential, ±3 kcal/mol)

1) P1, 201.8 Å³ per formula unit, relative energy 0.0 kcal/mol
   Mg: 4 O at 1.97–2.19 Å, 2 Cl at 2.56–2.65 Å
   Cu: 3 to 4 O at 1.87–2.34 Å, 0 to 2 Cl at 2.77–2.83 Å
   H: 1 O at 0.96 Å
   Cl: 1 Mg at 2.56–2.65 Å, 1 to 2 Cu at 2.77–2.83 Å
   O: 1 H at 0.96 Å, 2 to 3 Cu at 1.87–2.34 Å, 0 to 1 Mg at 1.97–2.19 Å
2) P1, 207.5 Å³ per formula unit, relative energy 13.3 kcal/mol
   Mg: 3 O at 2.01–2.08 Å, 2 Cl at 2.46–2.61 Å
   Cu: 3 to 4 O at 1.91–2.29 Å, 0 to 2 Cl at 2.68–2.90 Å
   H: 1 O at 0.96 Å
   Cl: 1 Mg at 2.46–2.61 Å, 2 Cu at 2.68–2.90 Å
   O: 1 H at 0.96 Å, 2 to 3 Cu at 1.91–2.29 Å, 0 to 1 Mg at 2.01–2.08 Å